## Relaxed crystal structure (computed, from a machine-learned potential, ±5 kJ/mol per atom)

Mg6WMn
Space group Amm2 (No. 38), 16 atoms in the conventional cell
Cell: a = 4.878 Å, b = 5.953 Å, c = 10.721 Å
Mg ×4; neighbours 8 Mg at 2.98–3.05 Å, 2 Mn at 3.02–3.11 Å, 2 W at 3.05–3.08 Å
Mg ×4; neighbours 8 Mg at 2.86–3.23 Å, 2 W at 2.97 Å, 2 Mn at 3.01 Å
Mg ×2; neighbours 2 Mn at 2.95 Å, 10 Mg at 2.96–3.18 Å
Mg ×2; neighbours 10 Mg at 2.90–3.23 Å, 2 W at 2.91 Å
Mn ×2; neighbours 10 Mg at 2.95–3.11 Å, 2 W at 2.98 Å
W ×2; neighbours 10 Mg at 2.91–3.08 Å, 2 Mn at 2.98 Å
Volume 155.7 Å³ per formula unit, formation energy 266 kJ/mol